# Li3CrN2 polymorphs (computed, machine-learned potential, ±0.9 kcal/mol)

A) C2/c, 64.8 Å³ per formula unit, energy above the lowest 3.6 kcal/mol; a = 9.512 Å, b = 9.961 Å, c = 7.196 Å, β = 130.5 °
   Li (0.091, 0.920, 0.483): 4 N at 2.08–2.27 Å
   Li (0.000, 0.162, 0.250): 4 N at 2.10–2.12 Å
   Li (0.000, 0.662, 0.250): 2 N at 1.94 Å
   Li (0.254, 0.837, 0.246): 3 N at 1.97–2.11 Å
   Cr (0.906, 0.423, 0.004): 2 N at 1.70 Å, 1 Cr at 2.38 Å
   N (0.688, 0.488, 0.822): 1 Cr at 1.70 Å, 5 Li at 2.05–2.27 Å
   N (0.973, 0.270, 0.977): 1 Cr at 1.72 Å, 5 Li at 1.94–2.19 Å
B) Ia-3, 53.6 Å³ per formula unit, energy above the lowest 0.0 kcal/mol; a = 9.498 Å
   Li (0.373, 0.401, 0.862): 4 N at 2.04–2.15 Å
   Cr (0.134, 0.866, 0.366): 4 N at 1.91–1.97 Å
   N (0.250, 0.750, 0.250): 2 Cr at 1.91 Å, 6 Li at 2.13 Å
   N (0.750, 0.473, 0.000): 2 Cr at 1.97 Å, 6 Li at 2.04–2.15 Å

# Li3CrP2O8 polymorphs (±9 kJ/mol)

a) P1, 158.8 Å³ per formula unit, relative energy 118.0 kJ/mol
   Li: 3 to 4 O at 1.80–2.42 Å
   Cr: 5 O at 1.87–2.06 Å
   P: 4 O at 1.48–1.58 Å
   O: 1 P at 1.48–1.58 Å, 0 to 1 Cr at 1.87–2.06 Å, 0 to 3 Li at 1.80–2.42 Å

b) P2_1/c, 147.1 Å³ per formula unit, relative energy 52.1 kJ/mol
   Li: 4 to 5 O at 1.85–2.38 Å
   Cr: 6 O at 1.92–2.10 Å
   P: 4 O at 1.50–1.56 Å
   O: 1 P at 1.50–1.56 Å, 0 to 1 Cr at 1.92–2.10 Å, 1 to 3 Li at 1.85–2.38 Å

c) P2_1, 158.0 Å³ per formula unit, relative energy 106.0 kJ/mol
   Li: 3 to 4 O at 1.82–2.32 Å
   Cr: 5 to 6 O at 1.90–2.21 Å
   P: 4 O at 1.49–1.60 Å
   O: 1 P at 1.49–1.60 Å, 0 to 2 Cr at 1.90–2.21 Å, 0 to 3 Li at 1.82–2.32 Å

d) R3, 147.5 Å³ per formula unit, relative energy 36.7 kJ/mol
   Li: 3 to 6 O at 1.86–2.40 Å
   Cr: 6 O at 1.92–2.05 Å
   P: 4 O at 1.49–1.57 Å
   O: 1 P at 1.49–1.57 Å, 0 to 3 Li at 1.86–2.40 Å, 0 to 1 Cr at 1.92–2.05 Å

e) C2/m, 130.7 Å³ per formula unit, relative energy 0.0 kJ/mol
   Li: 4 to 6 O at 1.88–2.20 Å
   Cr: 6 O at 1.96–2.00 Å
   P: 4 O at 1.49–1.56 Å
   O: 1 P at 1.49–1.56 Å, 0 to 1 Cr at 1.96–2.00 Å, 1 to 2 Li at 1.88–2.20 Å

f) C2/c, 133.5 Å³ per formula unit, relative energy 10.4 kJ/mol
   Li: 4 to 5 O at 1.98–2.35 Å
   Cr: 6 O at 1.93–2.05 Å
   P: 4 O at 1.52–1.56 Å
   O: 1 P at 1.52–1.56 Å, 1 to 3 Li at 1.98–2.35 Å, 0 to 1 Cr at 1.93–2.05 Å